## Mixtures of solids and their lowest-energy products at 0 K (computed)

PdTe2 + 4 K ⟶ Pd + 2 K2Te
Formation energies (kcal/mol): PdTe2 -25; K 0; Pd 0; K2Te -82.
ΔE = 1×(0) + 2×(-82) − 1×(-25) − 4×(0) = -139 ± 6 kcal/mol

DyBr3 + AcBr3: no products of lower energy found

* * *

3 PdTe + 3 Hg = 2 PdHg + HgTe + PdTe2   -0.65 ± 0.3 eV
TlF + CF4: no products of lower energy found
2 EuO + Ag2O = 2 Ag + Eu2O3   -4.56 ± 0.14 eV
GeTe + Y2Te3: no products of lower energy found
ScBr3 + Cd: no products of lower energy found
Tb2S3 + Nd2S3: no products of lower energy found
Bi2Te3 + 2 Tb = 2 Bi + Tb2Te3   -7.30 ± 0.3 eV
InF3 + XeF2: no products of lower energy found